Li22A5, A = Si, Ge, Sn and Pb, space group F-43m (No. 216) (computed, machine-learned potential, ±0.05 eV per atom)

Li22Si5: a 18.596 Å; volume per formula unit 401.9 Å³; formation energy from the elements -5.45 eV per formula unit. Li22Ge5: a 18.741 Å; volume per formula unit 411.4 Å³; formation energy from the elements -7.70 eV per formula unit. Li22Sn5: a 19.576 Å; volume per formula unit 468.8 Å³; formation energy from the elements -9.61 eV per formula unit. Li22Pb5: a 19.736 Å; volume per formula unit 480.4 Å³; formation energy from the elements -8.40 eV per formula unit.


Li2QAl, Q = La, Ce, Pr, Pm and Sm, space group Fm-3m (No. 225)

compound  a (Å)  volume per formula unit (Å³)  energy of formation (eV per formula unit)
Li2LaAl   6.966  84.5                          −0.82
Li2CeAl   6.870  81.1                          −0.78
Li2PrAl   6.846  80.2                          −0.81
Li2PmAl   6.789  78.2                          −0.78
Li2SmAl   6.763  77.3                          −0.76


Li2TPb, T = Mg, Ca and Sr, space group Fm-3m (No. 225) (±5 kJ/mol per atom)

| compound | a (Å) | volume per formula unit (Å³) | T–Li distance (Å) | energy of formation (kJ/mol) |
| --- | --- | --- | --- | --- |
| Li2MgPb | 6.688 | 74.8 | 2.90 | -117 |
| Li2CaPb | 6.930 | 83.2 | 3.00 | -186 |
| Li2SrPb | 7.146 | 91.2 | 3.09 | -186 |


Li2AlQO4, Q = V, Fe, Co and Ni, space group Pc (No. 7) (±0.7 kcal/mol per atom)

- Li2AlVO4: a 4.796 Å, b 5.484 Å, c 7.973 Å, β 126.8 °, volume per formula unit 83.9 Å³, Q–O distance 1.88 Å, formation energy -497 kcal/mol
- Li2AlFeO4: a 4.939 Å, b 5.380 Å, c 8.008 Å, β 128.0 °, volume per formula unit 83.8 Å³, Q–O distance 1.87 Å, formation energy -462 kcal/mol
- Li2AlCoO4: a 4.920 Å, b 5.388 Å, c 7.932 Å, β 128.0 °, volume per formula unit 82.9 Å³, Q–O distance 1.85 Å, formation energy -426 kcal/mol
- Li2AlNiO4: a 4.914 Å, b 5.320 Å, c 7.980 Å, β 128.0 °, volume per formula unit 82.2 Å³, Q–O distance 1.84 Å, formation energy -406 kcal/mol